## Relaxed crystal structure (calculated, ±3 kJ/mol per atom)

### YCr3Se2ClO8
Space group Pmmn (No. 59), 30 atoms in the conventional cell, origin choice 2
Cell: a = 6.465 Å, b = 9.591 Å, c = 6.969 Å
Y ×2 at 0.7500 0.7500 0.2691; neighbours 8 O at 2.24–2.46 Å
Cr ×4 at 0.0000 0.5000 0.0000; neighbours 4 O at 1.96–2.07 Å
Cr ×2 at 0.2500 0.2500 0.2045; neighbours 4 O at 1.96–2.04 Å
Se ×4 at 0.2500 0.5624 0.4143; neighbours 3 O at 1.70 Å
Cl ×2 at 0.7500 0.2500 0.1405
O ×4 at 0.7500 0.6147 0.0064; neighbours 3 Cr at 1.96 Å, 1 Y at 2.24 Å
O ×4 at 0.7500 0.6148 0.5699; neighbours 1 Se at 1.70 Å, 1 Cr at 2.04 Å, 1 Y at 2.46 Å
O ×8 at 0.0449 0.5896 0.2666; neighbours 1 Se at 1.70 Å, 1 Cr at 2.07 Å, 1 Y at 2.45 Å
Volume 216.1 Å³ per formula unit, formation energy -2741 kJ/mol